Crystal structures (computed, from a machine-learned potential, ±0.03 eV per atom)

MgHo2Mo2Cl2O8
Space group C2 (No. 5), 30 atoms in the conventional cell
Cell: a = 10.552 Å, b = 7.036 Å, c = 6.846 Å, β = 110.22 °
Ho ×4 at 0.2348 0.9932 0.1069; neighbours 6 O at 2.24–2.48 Å, 2 Cl at 2.85–2.94 Å
Mg ×2 at 0.5000 0.1879 0.5000; neighbours 4 O at 2.10–2.16 Å, 2 Cl at 2.54 Å
Mo ×4 at 0.6433 0.0023 0.2688; neighbours 4 O at 1.81–1.83 Å
Cl ×4 at 0.4971 0.4529 0.7505; neighbours 1 Mg at 2.54 Å, 2 Ho at 2.85–2.94 Å
O ×4 at 0.5373 0.0110 0.7715; neighbours 1 Mo at 1.83 Å, 1 Mg at 2.16 Å, 1 Ho at 2.26 Å
O ×4 at 0.6906 0.0723 0.5417; neighbours 1 Mo at 1.83 Å, 1 Mg at 2.10 Å, 1 Ho at 2.33 Å
O ×4 at 0.6829 0.8044 0.1308; neighbours 1 Mo at 1.81 Å, 2 Ho at 2.28–2.48 Å
O ×4 at 0.7243 0.1796 0.1546; neighbours 1 Mo at 1.83 Å, 2 Ho at 2.24–2.38 Å
Volume 238.5 Å³ per formula unit, formation energy -38.61 eV per formula unit

CeNdS2
Space group R-3m (No. 166), 12 atoms in the conventional cell
Cell: a = 4.025 Å, c = 19.776 Å
Ce ×3 at 0.3333 0.6667 0.6667; neighbours 6 S at 2.87 Å
Nd ×3 at 0.0000 0.0000 0.5000; neighbours 6 S at 2.83 Å
S ×6 at 0.6667 0.3333 0.5818; neighbours 3 Nd at 2.83 Å, 3 Ce at 2.87 Å
Volume 92.5 Å³ per formula unit, formation energy -9.47 eV per formula unit
Same arrangement of atoms: InGeTe2, BaSrO2, Ca2NF, NaCdO2